Relaxed crystal structures (computed, machine-learned potential, ±0.03 eV/atom)

### K2LiMnF6
Space group I4/mmm (No. 139), 20 atoms in the conventional cell
Cell: a = 5.562 Å, c = 8.091 Å
K ×4; neighbours 12 F at 2.78–2.82 Å
Li ×2; neighbours 6 F at 1.98–2.08 Å
Mn ×2; neighbours 6 F at 1.86–2.07 Å
F ×4; neighbours 1 Li at 1.98 Å, 1 Mn at 2.07 Å, 4 K at 2.78 Å
F ×8; neighbours 1 Mn at 1.86 Å, 1 Li at 2.08 Å, 4 K at 2.82 Å
Volume 125.1 Å³ per formula unit, formation energy -3.039 eV/atom

---

### K5Li2NdF10
Space group Pnma (No. 62), 72 atoms in the conventional cell
Cell: a = 20.350 Å, b = 7.701 Å, c = 6.840 Å
K ×8; neighbours 9 F at 2.69–2.96 Å
K ×8; neighbours 9 F at 2.63–3.31 Å
K ×4; neighbours 8 F at 2.55–3.37 Å
Li ×4; neighbours 4 F at 1.78–1.84 Å
Li ×4; neighbours 4 F at 1.79–1.82 Å
Nd ×4; neighbours 8 F at 2.32–2.41 Å
F ×4; neighbours 1 Li at 1.84 Å, 1 Nd at 2.40 Å, 4 K at 2.72–2.76 Å
F ×4; neighbours 1 Li at 1.79 Å, 5 K at 2.59–2.74 Å
F ×8; neighbours 1 Li at 1.80 Å, 1 Nd at 2.41 Å, 4 K at 2.55–3.31 Å
F ×4; neighbours 1 Li at 1.82 Å, 1 Nd at 2.41 Å, 4 K at 2.69–2.76 Å
F ×4; neighbours 1 Nd at 2.32 Å, 5 K at 2.68–3.37 Å
F ×8; neighbours 1 Li at 1.84 Å, 1 Nd at 2.34 Å, 4 K at 2.69–3.03 Å
F ×4; neighbours 1 Li at 1.78 Å, 5 K at 2.57–2.72 Å
F ×4; neighbours 1 Nd at 2.35 Å, 5 K at 2.72–3.25 Å
Volume 268.0 Å³ per formula unit, formation energy -3.352 eV/atom